Sr2FeTiO6 polymorphs (calculated, machine-learned potential, ±6 kJ/mol)

a) Cmmm, 114.8 Å³ per formula unit, energy above the lowest 0.0 kJ/mol; a = 15.335 Å, b = 15.476 Å, c = 3.869 Å
   Sr: 12 O at 2.69–2.79 Å
   Ti: 6 O at 1.88–2.01 Å
   Fe: 6 O at 1.84–1.99 Å
   O: 0 to 2 Fe at 1.84–1.99 Å, 0 to 2 Ti at 1.88–2.01 Å, 4 Sr at 2.69–2.79 Å
b) I4/mmm, 115.4 Å³ per formula unit, energy above the lowest 28.3 kJ/mol; a = 5.379 Å, c = 7.979 Å
   Sr: 12 O at 2.69–2.76 Å
   Ti: 6 O at 1.90–1.96 Å
   Fe: 6 O at 1.84–2.09 Å
   O: 1 Fe at 1.84–2.09 Å, 1 Ti at 1.90–1.96 Å, 4 Sr at 2.69–2.76 Å
c) P4/mmm, 114.6 Å³ per formula unit, energy above the lowest 0.2 kJ/mol; a = 3.869 Å, c = 7.654 Å
   Sr: 12 O at 2.69–2.75 Å
   Ti: 6 O at 1.93 Å
   Fe: 6 O at 1.88–1.93 Å
   O: 0 to 2 Fe at 1.88–1.93 Å, 0 to 2 Ti at 1.93 Å, 4 Sr at 2.69–2.75 Å

* * *

Sr2CaTi6N2O11 polymorphs (±14 kJ/mol)

a) Cm, 263.4 Å³ per formula unit, relative energy 43.4 kJ/mol; a = 14.266 Å, b = 3.859 Å, c = 9.774 Å, β = 101.8 °
   Sr: 8 to 10 O at 2.48–3.28 Å, 0 to 3 N at 2.56–3.00 Å
   Ca: 8 O at 2.42–2.68 Å
   Ti: 3 to 6 O at 1.76–2.68 Å, 0 to 3 N at 1.79–2.10 Å, 0 to 3 Ti at 2.77–2.79 Å
   N: 2 to 4 Ti at 1.79–2.10 Å, 1 to 2 Sr at 2.56–3.00 Å
   O: 2 to 4 Ti at 1.76–2.68 Å, 0 to 4 Sr at 2.48–3.28 Å, 0 to 2 Ca at 2.42–2.68 Å

b) Cm, 262.5 Å³ per formula unit, relative energy 12.5 kJ/mol; a = 14.071 Å, b = 3.856 Å, c = 9.963 Å, β = 103.8 °
   Sr: 6 to 10 O at 2.51–2.95 Å, 0 to 2 N at 2.68 Å
   Ca: 8 O at 2.40–2.62 Å
   Ti: 3 to 6 O at 1.78–2.35 Å, 0 to 3 N at 1.79–1.99 Å
   N: 2 to 4 Ti at 1.79–1.99 Å, 0 to 2 Sr at 2.68 Å
   O: 1 to 4 Ti at 1.78–2.35 Å, 0 to 4 Sr at 2.51–2.95 Å, 0 to 2 Ca at 2.40–2.62 Å

c) P1, 268.6 Å³ per formula unit, relative energy 2.6 kJ/mol; a = 3.875 Å, b = 7.307 Å, c = 9.877 Å, α = 102.0 °, β = 94.4 °, γ = 98.8 °
   Sr: 7 to 9 O at 2.49–3.09 Å, 0 to 2 N at 2.59–2.88 Å
   Ca: 7 O at 2.31–2.95 Å
   Ti: 3 to 6 O at 1.78–2.39 Å, 0 to 3 N at 1.81–2.03 Å, 0 to 1 Ti at 2.81 Å
   N: 2 to 4 Ti at 1.81–2.03 Å, 0 to 2 Sr at 2.59–2.88 Å
   O: 1 to 4 Ti at 1.78–2.39 Å, 0 to 2 Ca at 2.31–2.95 Å, 0 to 4 Sr at 2.49–3.09 Å

d) Cm, 288.8 Å³ per formula unit, relative energy 160.9 kJ/mol; a = 16.394 Å, b = 3.609 Å, c = 9.901 Å, β = 99.5 °
   Sr: 4 to 8 O at 2.53–3.08 Å, 0 to 2 N at 2.72 Å
   Ca: 6 O at 2.22–2.91 Å, 3 N at 2.56–3.02 Å
   Ti: 2 to 6 O at 1.73–2.79 Å, 0 to 3 N at 1.82–2.17 Å, 0 to 1 Ti at 2.74 Å
   N: 2 to 4 Ti at 1.82–2.17 Å, 1 to 2 Ca at 2.56–3.02 Å, 0 to 2 Sr at 2.72 Å
   O: 1 to 4 Ti at 1.73–2.79 Å, 0 to 2 Sr at 2.53–3.08 Å, 0 to 2 Ca at 2.22–2.91 Å

e) Cm, 261.9 Å³ per formula unit, relative energy 0.0 kJ/mol; a = 14.057 Å, b = 3.856 Å, c = 9.942 Å, β = 103.6 °
   Sr: 9 to 10 O at 2.52–3.30 Å
   Ca: 6 O at 2.38–2.69 Å, 2 N at 2.66 Å
   Ti: 3 to 6 O at 1.78–2.41 Å, 0 to 3 N at 1.80–1.99 Å
   N: 2 to 4 Ti at 1.80–1.99 Å, 0 to 2 Ca at 2.66 Å
   O: 1 to 4 Ti at 1.78–2.41 Å, 0 to 2 Ca at 2.38–2.69 Å, 1 to 4 Sr at 2.52–3.30 Å

* * *

SrCa7Mn7TiO20 polymorphs (±7 meV/atom)

A) P1, 451.3 Å³ per formula unit, relative energy 45 meV/atom; a = 10.902 Å, b = 10.992 Å, c = 15.066 Å, α = 90.2 °, β = 90.4 °, γ = 90.6 °
   Sr: 8 to 10 O at 2.36–3.31 Å
   Ca: 7 to 11 O at 2.19–3.15 Å
   Ti: 4 to 6 O at 1.76–2.19 Å
   Mn: 4 to 6 O at 1.80–2.68 Å
   O: 0 to 3 Mn at 1.80–2.68 Å, 0 to 4 Ca at 2.19–3.15 Å, 0 to 2 Sr at 2.36–3.31 Å, 0 to 2 Ti at 1.76–2.19 Å
B) P1, 446.3 Å³ per formula unit, relative energy 101 meV/atom; a = 7.481 Å, b = 7.538 Å, c = 7.919 Å, α = 91.4 °, β = 90.1 °, γ = 90.8 °
   Sr: 9 O at 2.46–3.22 Å
   Ca: 7 to 10 O at 2.25–3.12 Å
   Ti: 3 O at 1.76–1.78 Å
   Mn: 5 to 6 O at 1.87–2.29 Å
   O: 0 to 1 Ti at 1.76–1.78 Å, 1 to 2 Mn at 1.87–2.29 Å, 1 to 4 Ca at 2.25–3.12 Å, 0 to 1 Sr at 2.46–3.22 Å
C) P1, 444.1 Å³ per formula unit, relative energy 0 meV/atom; a = 10.650 Å, b = 10.875 Å, c = 17.102 Å, α = 108.4 °, β = 108.0 °, γ = 90.0 °
   Sr: 9 O at 2.37–3.03 Å
   Ca: 8 to 9 O at 2.21–3.13 Å
   Ti: 6 O at 1.90–2.02 Å
   Mn: 4 to 6 O at 1.81–2.25 Å
   O: 0 to 2 Mn at 1.81–2.25 Å, 1 to 4 Ca at 2.21–3.13 Å, 0 to 3 Sr at 2.37–3.03 Å, 0 to 2 Ti at 1.90–2.02 Å

* * *

Relaxed crystal structures (±1.2 kcal/mol per atom)

### SrMg6TiO8
Space group P4/mmm (No. 123), 16 atoms in the conventional cell
Cell: a = 4.437 Å, c = 8.659 Å
Sr ×1 at 0.5000 0.5000 0.0000
Mg ×1 at 0.0000 0.0000 0.5000
Mg ×1 at 0.5000 0.5000 0.5000
Mg ×4 at 0.0000 0.5000 0.2631
Ti ×1 at 0.0000 0.0000 0.0000
O ×2 at 0.0000 0.0000 0.2577
O ×2 at 0.5000 0.5000 0.2737
O ×2 at 0.0000 0.5000 0.0000
O ×2 at 0.0000 0.5000 0.5000
Volume 170.4 Å³ per formula unit, formation energy -1037 kcal/mol

---

### Pr5Ni6In11
Space group Cmmm (No. 65), 44 atoms in the conventional cell
Cell: a = 14.484 Å, b = 14.491 Å, c = 4.363 Å
Pr ×8 at 0.3622 0.3270 0.5000
Pr ×2 at 0.5000 0.0000 0.0000
In ×4 at 0.3054 0.0000 0.5000
In ×4 at 0.5000 0.7743 0.0000
In ×8 at 0.6922 0.8439 0.0000
In ×4 at 0.1611 0.0000 0.0000
In ×2 at 0.0000 0.0000 0.5000
Ni ×4 at 0.5000 0.5932 0.0000
Ni ×8 at 0.4159 0.8610 0.5000
Volume 457.8 Å³ per formula unit, formation energy -281 kcal/mol

---

### Na8MgCo2O8
Space group P1 (No. 1), 19 atoms in the conventional cell
Cell: a = 5.690 Å, b = 5.707 Å, c = 8.779 Å, α = 88.45 °, β = 72.64 °, γ = 70.92 °
Na ×1 at 0.1647 0.9222 0.6681
Na ×1 at 0.4705 0.4116 0.0478
Na ×1 at 0.6180 0.4258 0.7021
Na ×1 at 0.9884 0.5770 0.1888
Na ×1 at 0.8027 0.9181 0.4706
Na ×1 at 0.0928 0.4294 0.8307
Na ×1 at 0.5741 0.9301 0.8654
Na ×1 at 0.3155 0.9812 0.2513
Mg ×1 at 0.6098 0.3021 0.3533
Co ×1 at 0.0031 0.0192 0.0080
Co ×1 at 0.1011 0.4409 0.4988
O ×1 at 0.2596 0.7188 0.9037
O ×1 at 0.9026 0.6769 0.6575
O ×1 at 0.3917 0.2137 0.5572
O ×1 at 0.9079 0.3033 0.4211
O ×1 at 0.3176 0.5715 0.3190
O ×1 at 0.1950 0.2039 0.0432
O ×1 at 0.7494 0.9986 0.2055
O ×1 at 0.8277 0.1785 0.8661
Volume 256.4 Å³ per formula unit, formation energy -703 kcal/mol

---

### DyBi3Ru4O14
Space group R-3m (No. 166), 66 atoms in the conventional cell
Cell: a = 7.215 Å, c = 17.771 Å
Dy ×3 at 0.3333 0.6667 0.1667
Bi ×9 at 0.6667 0.8333 0.3333
Ru ×3 at 0.0000 0.0000 0.0000
Ru ×9 at 0.3333 0.1667 0.1667
O ×6 at 0.3333 0.6667 0.0453
O ×18 at 0.8026 0.6053 0.2764
O ×18 at 0.5283 0.0566 0.1397
Volume 267.0 Å³ per formula unit, formation energy -722 kcal/mol

* * *

SrMg6Ti polymorphs (±1.2 kcal/mol)

a) P4/mmm, 198.8 Å³ per formula unit, energy above the lowest 0.0 kcal/mol
   Sr: 12 Mg at 3.39–3.42 Å, 2 Sr at 4.32 Å
   Mg: 8 Mg at 3.24 Å, 2 Sr at 3.39 Å, 2 Ti at 3.39 Å
   Mg: 6 Mg at 3.03–3.24 Å, 2 Ti at 3.04 Å, 2 Sr at 3.42 Å
   Ti: 12 Mg at 3.04–3.39 Å

b) P-6m2, 194.6 Å³ per formula unit, energy above the lowest 4.6 kcal/mol
   Sr: 12 Mg at 3.27–3.30 Å
   Mg: 8 Mg at 3.12–3.49 Å, 2 Sr at 3.27 Å, 2 Ti at 3.30 Å
   Mg: 8 Mg at 3.15–3.45 Å, 2 Ti at 3.15 Å, 2 Sr at 3.30 Å
   Ti: 12 Mg at 3.15–3.30 Å

* * *

Sr3MgTi2O7 polymorphs (±7 meV/atom)

1) I-4m2, 173.6 Å³ per formula unit, relative energy 199 meV/atom; a = 3.897 Å, c = 22.859 Å
   Sr: 9 to 12 O at 2.45–3.00 Å
   Mg: 4 O at 2.15 Å
   Ti: 5 O at 1.92–1.96 Å
   O: 0 to 2 Ti at 1.92–1.96 Å, 4 to 5 Sr at 2.45–3.00 Å, 0 to 2 Mg at 2.15 Å
2) P4mm, 177.9 Å³ per formula unit, relative energy 0 meV/atom; a = 3.874 Å, c = 11.852 Å
   Sr: 8 to 9 O at 2.25–3.21 Å
   Mg: 5 O at 1.91–2.09 Å
   Ti: 5 to 6 O at 1.86–2.18 Å
   O: 1 to 2 Ti at 1.86–2.18 Å, 0 to 2 Mg at 1.91–2.09 Å, 2 to 5 Sr at 2.25–3.21 Å
3) Cm, 205.7 Å³ per formula unit, relative energy 59 meV/atom; a = 5.404 Å, b = 5.402 Å, c = 14.278 Å, β = 99.3 °
   Sr: 5 to 9 O at 2.34–2.81 Å
   Mg: 4 O at 2.05 Å
   Ti: 5 to 6 O at 1.85–2.31 Å
   O: 0 to 2 Ti at 1.85–2.31 Å, 0 to 5 Sr at 2.34–2.81 Å, 0 to 2 Mg at 2.05 Å